# Relaxed crystal structures (computed, machine-learned potential, ±0.03 eV per atom)

TiWP3O12
Space group Cc (No. 9), 68 atoms in the conventional cell
Cell: a = 14.757 Å, b = 8.582 Å, c = 8.709 Å, β = 124.24 °
Ti ×4 at 0.8870 0.2464 0.4214; neighbours 6 O at 1.88–1.96 Å
P ×4 at 0.1431 0.8929 0.2517; neighbours 4 O at 1.50–1.56 Å
P ×4 at 0.9966 0.4725 0.2487; neighbours 4 O at 1.50–1.57 Å
P ×4 at 0.3569 0.3975 0.2438; neighbours 4 O at 1.51–1.54 Å
W ×4 at 0.1121 0.2509 0.0782; neighbours 6 O at 1.87–1.99 Å
O ×4 at 0.9622 0.1718 0.9086; neighbours 1 P at 1.52 Å, 1 W at 1.96 Å
O ×4 at 0.1527 0.1386 0.9366; neighbours 1 P at 1.56 Å, 1 W at 1.91 Å
O ×4 at 0.2398 0.8202 0.2624; neighbours 1 P at 1.51 Å, 1 Ti at 1.91 Å
O ×4 at 0.0835 0.4359 0.9196; neighbours 1 P at 1.53 Å, 1 W at 1.99 Å
O ×4 at 0.1484 0.0702 0.2409; neighbours 1 P at 1.53 Å, 1 W at 1.96 Å
O ×4 at 0.9324 0.3654 0.2903; neighbours 1 P at 1.50 Å, 1 Ti at 1.91 Å
O ×4 at 0.0647 0.3669 0.2018; neighbours 1 P at 1.57 Å, 1 W at 1.87 Å
O ×4 at 0.0371 0.1737 0.5919; neighbours 1 P at 1.50 Å, 1 Ti at 1.95 Å
O ×4 at 0.2635 0.3194 0.2450; neighbours 1 P at 1.54 Å, 1 W at 1.95 Å
O ×4 at 0.4216 0.9258 0.5846; neighbours 1 P at 1.50 Å, 1 Ti at 1.96 Å
O ×4 at 0.3552 0.5725 0.2672; neighbours 1 P at 1.52 Å, 1 Ti at 1.88 Å
O ×4 at 0.3450 0.6342 0.5624; neighbours 1 P at 1.51 Å, 1 Ti at 1.92 Å
Volume 228.0 Å³ per formula unit, formation energy -43.19 eV per formula unit

ZnTi2P2O9
Space group P2_1/c (No. 14), 56 atoms in the conventional cell
Cell: a = 6.392 Å, b = 7.565 Å, c = 14.184 Å, β = 93.79 °
Ti ×4 at 0.7306 0.1471 0.3802; neighbours 6 O at 1.91–2.17 Å
Ti ×2 at 0.0000 0.5000 0.5000; neighbours 6 O at 1.96–2.22 Å
Ti ×2 at 0.5000 0.0000 0.0000; neighbours 6 O at 1.96–2.12 Å
Zn ×4 at 0.8142 0.5465 0.2525; neighbours 4 O at 1.92–2.12 Å
P ×4 at 0.2482 0.1415 0.4315; neighbours 4 O at 1.49–1.55 Å
P ×4 at 0.7540 0.1271 0.1901; neighbours 4 O at 1.52–1.57 Å
O ×4 at 0.4293 0.8687 0.8834; neighbours 1 P at 1.52 Å, 1 Ti at 1.96 Å
O ×4 at 0.9692 0.1081 0.1438; neighbours 1 P at 1.57 Å, 1 Zn at 2.01 Å, 1 Ti at 2.22 Å
O ×4 at 0.2463 0.1660 0.9675; neighbours 1 P at 1.54 Å, 2 Ti at 2.08 Å
O ×4 at 0.7573 0.3703 0.4434; neighbours 3 Ti at 1.91–2.12 Å
O ×4 at 0.7573 0.2972 0.2509; neighbours 1 P at 1.55 Å, 1 Zn at 1.92 Å, 1 Ti at 2.17 Å
O ×4 at 0.0451 0.3943 0.8708; neighbours 1 P at 1.53 Å, 1 Ti at 2.05 Å, 1 Zn at 2.07 Å
O ×4 at 0.5896 0.6273 0.1443; neighbours 1 P at 1.55 Å, 1 Ti at 2.06 Å, 1 Zn at 2.12 Å
O ×4 at 0.7179 0.9816 0.4871; neighbours 1 P at 1.49 Å, 1 Ti at 1.97 Å
O ×4 at 0.2672 0.4816 0.2373; neighbours 1 P at 1.52 Å, 1 Ti at 2.09 Å
Volume 171.1 Å³ per formula unit, formation energy -37.33 eV per formula unit

ZnTiP2O7
Space group P2_1/c (No. 14), 44 atoms in the conventional cell
Cell: a = 7.032 Å, b = 8.497 Å, c = 9.027 Å, β = 112.73 °
Ti ×4 at 0.7646 0.0702 0.4020; neighbours 6 O at 2.16–2.22 Å
Zn ×4 at 0.3059 0.9404 0.1886; neighbours 5 O at 1.96–2.08 Å
P ×4 at 0.9338 0.7354 0.7483; neighbours 4 O at 1.49–1.61 Å
P ×4 at 0.4667 0.2164 0.0334; neighbours 4 O at 1.51–1.58 Å
O ×4 at 0.2476 0.1650 0.9076; neighbours 2 P at 1.58–1.61 Å
O ×4 at 0.8711 0.6056 0.2838; neighbours 1 P at 1.49 Å, 1 Zn at 1.96 Å
O ×4 at 0.4512 0.3798 0.0982; neighbours 1 P at 1.53 Å, 1 Zn at 2.08 Å, 1 Ti at 2.22 Å
O ×4 at 0.0333 0.1142 0.6211; neighbours 1 P at 1.51 Å, 2 Ti at 2.18 Å
O ×4 at 0.5148 0.0900 0.1611; neighbours 1 P at 1.51 Å, 1 Zn at 2.03 Å, 1 Ti at 2.21 Å
O ×4 at 0.6184 0.2805 0.4510; neighbours 1 P at 1.52 Å, 1 Zn at 2.06 Å, 1 Ti at 2.19 Å
O ×4 at 0.1187 0.7592 0.1996; neighbours 1 P at 1.53 Å, 1 Zn at 2.05 Å, 1 Ti at 2.16 Å
Volume 124.4 Å³ per formula unit, formation energy -27.09 eV per formula unit

TlPO4
Space group Cmcm (No. 63), 24 atoms in the conventional cell
Cell: a = 5.396 Å, b = 8.016 Å, c = 7.044 Å
Tl ×4 at 0.5000 0.5000 0.5000; neighbours 6 O at 2.11–2.28 Å
P ×4 at 0.5000 0.8551 0.2500; neighbours 4 O at 1.52–1.56 Å
O ×8 at 0.5000 0.2426 0.5653; neighbours 1 P at 1.52 Å, 1 Tl at 2.11 Å
O ×8 at 0.7348 0.0317 0.7500; neighbours 1 P at 1.56 Å, 2 Tl at 2.28 Å
Volume 76.2 Å³ per formula unit, formation energy -11.14 eV per formula unit

Tl2PO4
Space group Pmn2_1 (No. 31), 28 atoms in the conventional cell
Cell: a = 16.834 Å, b = 5.923 Å, c = 4.936 Å
Tl ×2 at 0.0000 0.8431 0.2289; neighbours 4 O at 2.62–2.64 Å
Tl ×2 at 0.0000 0.3401 0.6754; neighbours 6 O at 2.16–2.30 Å
Tl ×4 at 0.7609 0.7789 0.0592; neighbours 5 O at 2.59–3.02 Å
P ×4 at 0.1201 0.3400 0.0913; neighbours 4 O at 1.52–1.56 Å
O ×4 at 0.0848 0.1326 0.9420; neighbours 1 P at 1.55 Å, 2 Tl at 2.30–2.64 Å
O ×4 at 0.0986 0.3329 0.3969; neighbours 1 P at 1.55 Å, 2 Tl at 2.16–2.92 Å
O ×4 at 0.2103 0.3498 0.0742; neighbours 1 P at 1.52 Å, 3 Tl at 2.59–2.79 Å
O ×4 at 0.0825 0.5491 0.9504; neighbours 1 P at 1.56 Å, 3 Tl at 2.30–3.02 Å
Volume 123.0 Å³ per formula unit, formation energy -11.80 eV per formula unit

TlPO3
Space group P-42_1c (No. 114), 40 atoms in the conventional cell
Cell: a = 7.566 Å, c = 11.026 Å
Tl ×4 at 0.0000 0.0000 0.3309; neighbours 6 O at 2.88–3.06 Å
Tl ×4 at 0.5000 0.0000 0.2735; neighbours 4 O at 2.64–2.68 Å
P ×8 at 0.2798 0.3465 0.4678; neighbours 4 O at 1.48–1.61 Å
O ×8 at 0.1173 0.3082 0.5381; neighbours 1 P at 1.48 Å, 2 Tl at 2.68–2.88 Å
O ×8 at 0.3016 0.2680 0.3449; neighbours 1 P at 1.49 Å, 3 Tl at 2.64–3.06 Å
O ×8 at 0.8028 0.9441 0.0542; neighbours 2 P at 1.60 Å
Volume 78.9 Å³ per formula unit, formation energy -10.17 eV per formula unit

Tl2PO4
Space group Pc (No. 7), 28 atoms in the conventional cell
Cell: a = 5.272 Å, b = 6.971 Å, c = 14.862 Å, β = 102.91 °
Tl ×2 at 0.4260 0.4381 0.0820; neighbours 4 O at 2.57–2.92 Å
Tl ×2 at 0.8135 0.9070 0.0167; neighbours 4 O at 2.45–2.89 Å
Tl ×2 at 0.9167 0.8077 0.7787; neighbours 6 O at 2.56–3.02 Å
Tl ×2 at 0.3270 0.7353 0.3135; neighbours 5 O at 2.07–2.37 Å
P ×2 at 0.3600 0.9960 0.1697; neighbours 4 O at 1.52–1.58 Å
P ×2 at 0.8412 0.6376 0.3959; neighbours 4 O at 1.50–1.58 Å
O ×2 at 0.1593 0.1346 0.1151; neighbours 1 P at 1.53 Å, 3 Tl at 2.60–3.02 Å
O ×2 at 0.6222 0.0155 0.1437; neighbours 1 P at 1.52 Å, 2 Tl at 2.45–2.56 Å
O ×2 at 0.4035 0.0345 0.2767; neighbours 1 P at 1.58 Å, 3 Tl at 2.22–2.91 Å
O ×2 at 0.2513 0.7855 0.1596; neighbours 1 P at 1.57 Å, 3 Tl at 2.26–2.92 Å
O ×2 at 0.9852 0.8014 0.3527; neighbours 1 P at 1.58 Å, 2 Tl at 2.07–2.93 Å
O ×2 at 0.0378 0.4974 0.4461; neighbours 1 P at 1.50 Å, 1 Tl at 2.57 Å
O ×2 at 0.6626 0.7422 0.4491; neighbours 1 P at 1.54 Å, 3 Tl at 2.37–2.85 Å
O ×2 at 0.6406 0.5411 0.3132; neighbours 1 P at 1.58 Å, 2 Tl at 2.14–2.94 Å
Volume 133.1 Å³ per formula unit, formation energy -11.58 eV per formula unit

Tl6V7P5O31
Space group P1 (No. 1), 98 atoms in the conventional cell
Cell: a = 7.147 Å, b = 13.282 Å, c = 14.408 Å, α = 90.37 °, β = 90.05 °, γ = 90.05 °
Tl: neighbours 5 to 7 O at 2.68–3.14 Å
V: neighbours 4 to 6 O at 1.60–2.69 Å
P: neighbours 4 O at 1.51–1.59 Å
O: neighbours 0 to 1 P at 1.51–1.59 Å, 0 to 3 V at 1.60–2.69 Å, 0 to 2 Tl at 2.68–3.14 Å
Volume 683.8 Å³ per formula unit, formation energy -110.54 eV per formula unit